## Crystal structure (calculated, from a machine-learned potential, ±0.03 eV per atom)

CaLaCrMoO6
Space group Pc (No. 7), 20 atoms in the conventional cell
Cell: a = 5.462 Å, b = 5.584 Å, c = 9.445 Å, β = 125.12 °
Ca ×2 at 0.7395 0.2972 0.2499
La ×2 at 0.2597 0.7886 0.2507
Cr ×2 at 0.0012 0.2498 0.0006
Mo ×2 at 0.4991 0.2514 0.4991
O ×2 at 0.8246 0.2739 0.7509
O ×2 at 0.2475 0.5357 0.0378
O ×2 at 0.6747 0.5449 0.4589
O ×2 at 0.3349 0.0477 0.0449
O ×2 at 0.7535 0.0431 0.4583
O ×2 at 0.1654 0.7694 0.7488
Volume 117.8 Å³ per formula unit, formation energy -28.40 eV per formula unit